Crystal structures (computed, machine-learned potential, ±5 kJ/mol per atom)

Ca3BCNBr2
Space group Pnma (No. 62), 32 atoms in the conventional cell
Cell: a = 14.385 Å, b = 3.885 Å, c = 11.339 Å
Ca ×4 at 0.3973 0.2500 0.3557; neighbours 2 C at 2.56 Å, 4 Br at 2.90–3.08 Å
Ca ×4 at 0.1423 0.2500 0.5709; neighbours 2 N at 2.38 Å, 1 C at 2.59 Å, 3 Br at 3.01–3.06 Å
Ca ×4 at 0.1941 0.2500 0.2056; neighbours 1 N at 2.40 Å, 2 C at 2.60 Å, 3 Br at 2.96–3.15 Å
B ×4 at 0.2420 0.2500 0.9046; neighbours 1 N at 1.36 Å, 1 C at 1.46 Å
C ×4 at 0.2041 0.2500 0.7856; neighbours 1 B at 1.46 Å, 5 Ca at 2.56–2.60 Å
Br ×4 at 0.4398 0.2500 0.6053; neighbours 5 Ca at 2.90–3.08 Å
Br ×4 at 0.0132 0.2500 0.3624; neighbours 5 Ca at 2.98–3.15 Å
N ×4 at 0.2717 0.2500 0.0184; neighbours 1 B at 1.36 Å, 3 Ca at 2.38–2.40 Å
Volume 158.4 Å³ per formula unit, formation energy -1064 kJ/mol

C4H11BBrF4N
Space group P2_1/m (No. 11), 44 atoms in the conventional cell
Cell: a = 5.876 Å, b = 7.618 Å, c = 9.337 Å, β = 104.37 °
B ×2 at 0.5535 0.2500 0.2618; neighbours 4 F at 1.39–1.41 Å
H ×2 at 0.8649 0.7500 0.4712; neighbours 1 C at 1.08 Å
H ×4 at 0.9914 0.9750 0.7094; neighbours 1 C at 1.09 Å
H ×4 at 0.6780 0.8675 0.3217; neighbours 1 C at 1.09 Å
H ×4 at 0.2542 0.9148 0.2534; neighbours 1 C at 1.08 Å
H ×4 at 0.7983 0.0982 0.5665; neighbours 1 C at 1.09 Å
H ×4 at 0.7501 0.8681 0.0862; neighbours 1 C at 1.09 Å
C ×4 at 0.8787 0.4105 0.6842; neighbours 3 H at 1.08 Å, 1 N at 1.49 Å
C ×2 at 0.7832 0.7500 0.3535; neighbours 3 H at 1.08 Å, 1 N at 1.50 Å
C ×2 at 0.8560 0.7500 0.1117; neighbours 2 H at 1.09 Å, 1 N at 1.50 Å, 1 Br at 1.92 Å
Br ×2 at 0.0770 0.7500 0.9906; neighbours 1 C at 1.92 Å
N ×2 at 0.0256 0.2500 0.7268; neighbours 4 C at 1.49 Å
F ×2 at 0.4088 0.2500 0.3593; neighbours 1 B at 1.39 Å
F ×4 at 0.5143 0.3999 0.1730; neighbours 1 B at 1.40 Å
F ×2 at 0.7894 0.2500 0.3441; neighbours 1 B at 1.41 Å
Volume 202.4 Å³ per formula unit, formation energy -1853 kJ/mol